# LiZNbO4 (P4_322), Z = Mn, Fe, Co and Zn (calculated, from a machine-learned potential, ±0.03 eV per atom)

| compound | a (Å) | c (Å) | volume per formula unit (Å³) | formation energy (eV per formula unit) |
| --- | --- | --- | --- | --- |
| LiMnNbO4 | 6.163 | 8.475 | 80.5 | -18.14 |
| LiFeNbO4 | 6.204 | 8.098 | 77.9 | -16.66 |
| LiCoNbO4 | 6.068 | 8.353 | 76.9 | -16.37 |
| LiZnNbO4 | 6.058 | 8.353 | 76.6 | -17.59 |

* * *

# Polymorphs of Li5NbO5 (±7 kJ/mol)

A) C2/m, 105.2 Å³ per formula unit, relative energy 0.0 kJ/mol; a = 9.645 Å, b = 3.997 Å, c = 5.765 Å, β = 108.8 °
   Li (0.213, 0.500, 0.844): 5 O at 1.92–2.35 Å
   Li (0.191, 0.500, 0.362): 5 O at 1.97–2.23 Å
   Li (0.000, 0.000, 0.000): 4 O at 1.95–2.11 Å
   Nb (0.000, 0.000, 0.500): 6 O at 1.97–2.00 Å
   O (0.354, 0.500, 0.674): 5 Li at 1.92–2.04 Å, 1 Nb at 1.97 Å
   O (0.343, 0.500, 0.183): 5 Li at 1.95–2.11 Å, 1 Nb at 1.97 Å
   O (0.500, 0.000, 0.500): 2 Nb at 2.00 Å, 4 Li at 2.23–2.35 Å

B) C2/c, 112.0 Å³ per formula unit, relative energy 29.1 kJ/mol; a = 5.646 Å, b = 9.164 Å, c = 8.924 Å, β = 104.1 °
   Li (0.876, 0.825, 0.440): 4 O at 1.90–2.06 Å
   Li (0.157, 0.387, 0.042): 5 O at 1.94–2.33 Å
   Li (0.000, 0.669, 0.250): 5 O at 1.99–2.05 Å
   Nb (0.000, 0.088, 0.250): 5 O at 1.85–2.00 Å
   O (0.158, 0.170, 0.107): 1 Nb at 1.89 Å, 4 Li at 1.90–2.07 Å
   O (0.813, 0.612, 0.412): 5 Li at 1.98–2.10 Å, 1 Nb at 2.00 Å
   O (0.000, 0.885, 0.250): 1 Nb at 1.85 Å, 5 Li at 1.99–2.33 Å